# Crystal structure (computed, machine-learned potential, ±0.05 eV/atom)

BaSi6
Space group Cmcm (No. 63), 28 atoms in the conventional cell
Cell: a = 4.464 Å, b = 10.352 Å, c = 11.882 Å
Ba ×4; neighbours 18 Si at 3.19–3.57 Å, 2 Ba at 4.46 Å
Si ×8; neighbours 4 Si at 2.39–2.46 Å, 3 Ba at 3.55–3.57 Å
Si ×8; neighbours 4 Si at 2.39–2.43 Å, 3 Ba at 3.38–3.43 Å
Si ×8; neighbours 4 Si at 2.39–2.46 Å, 3 Ba at 3.19–3.38 Å
Volume 137.3 Å³ per formula unit, formation energy -0.107 eV/atom